Average voltages against Na, lowest structures at 0 K (calculated)

{"composition without Na": "V6O11", "step": "V6O11 to NaV6O11", "Na per unit of it": "0 to 1", "voltage against Na metal (V)": "2.09", "± (V)": "0.17"}
{"composition without Na": "V6O13", "step": "V6O13 to NaV6O13", "Na per unit of it": "0 to 1", "voltage against Na metal (V)": "2.73", "± (V)": "0.18"}
{"composition without Na": "V6O13", "step": "NaV6O13 to Na2V6O13", "Na per unit of it": "1 to 2", "voltage against Na metal (V)": "2.69", "± (V)": "0.18"}
{"composition without Na": "V9O22", "step": "V9O22 to Na5V36O88", "Na per unit of it": "0 to 1.25", "voltage against Na metal (V)": "3.61", "± (V)": "0.2"}
{"composition without Na": "V12O29", "step": "V12O29 to Na3V24O58", "Na per unit of it": "0 to 1.5", "voltage against Na metal (V)": "3.77", "± (V)": "0.2"}
{"composition without Na": "WO3", "step": "WO3 to NaW8O24", "Na per unit of it": "0 to 0.12", "voltage against Na metal (V)": "2.57", "± (V)": "0.3"}
{"composition without Na": "WO3", "step": "NaW8O24 to NaW2O6", "Na per unit of it": "0.12 to 0.5", "voltage against Na metal (V)": "2.55", "± (V)": "0.14"}
{"composition without Na": "WO3", "step": "NaW2O6 to Na9W16O48", "Na per unit of it": "0.5 to 0.56", "voltage against Na metal (V)": "2.50", "± (V)": "0.5"}
{"composition without Na": "WO3", "step": "Na9W16O48 to Na11W16O48", "Na per unit of it": "0.56 to 0.69", "voltage against Na metal (V)": "2.39", "± (V)": "0.3"}
{"composition without Na": "WO3", "step": "Na11W16O48 to Na3W4O12", "Na per unit of it": "0.69 to 0.75", "voltage against Na metal (V)": "2.35", "± (V)": "0.5"}
{"composition without Na": "WO3", "step": "Na3W4O12 to Na6W7O21", "Na per unit of it": "0.75 to 0.86", "voltage against Na metal (V)": "2.01", "± (V)": "0.3"}
{"composition without Na": "WO3", "step": "Na6W7O21 to Na7W8O24", "Na per unit of it": "0.86 to 0.88", "voltage against Na metal (V)": "2.00", "± (V)": "1.8"}
{"composition without Na": "WO3", "step": "Na7W8O24 to Na17W19O57", "Na per unit of it": "0.88 to 0.89", "voltage against Na metal (V)": "1.99", "± (V)": "1.7"}
{"composition without Na": "WO3", "step": "Na17W19O57 to NaWO3", "Na per unit of it": "0.89 to 1", "voltage against Na metal (V)": "1.91", "± (V)": "0.3"}
{"composition without Na": "WO4", "step": "Na2WO4 to Na4WO4", "Na per unit of it": "2 to 4", "voltage against Na metal (V)": "0.43", "± (V)": "0.12"}


Crystal structures (±0.03 eV/atom)

LiCrSiO4
Space group Imma (No. 74), 28 atoms in the conventional cell
Cell: a = 5.452 Å, b = 5.771 Å, c = 8.047 Å
Li ×4 at 0.5000 0.7500 0.8803; neighbours 4 O at 1.87–2.00 Å
Cr ×4 at 0.5000 0.0000 0.5000; neighbours 6 O at 1.96–1.99 Å
Si ×4 at 0.7500 0.7500 0.2500; neighbours 6 O at 1.76–1.82 Å
O ×8 at 0.2390 0.7500 0.0318; neighbours 1 Si at 1.76 Å, 1 Li at 1.87 Å, 2 Cr at 1.96 Å
O ×8 at 0.0000 0.5409 0.2453; neighbours 2 Si at 1.82 Å, 1 Cr at 1.99 Å, 1 Li at 2.00 Å
Volume 63.3 Å³ per formula unit, formation energy -2.703 eV/atom

---

KNaNbOF5
Space group P4/nmm (No. 129), 18 atoms in the conventional cell, origin choice 2
Cell: a = 5.889 Å, c = 8.475 Å
K ×2 at 0.2500 0.7500 0.5000; neighbours 12 F at 2.83–2.95 Å
Na ×2 at 0.7500 0.7500 0.7639; neighbours 5 F at 2.26–2.32 Å, 1 O at 2.29 Å
Nb ×2 at 0.7500 0.7500 0.2363; neighbours 1 O at 1.72 Å, 5 F at 1.95–2.15 Å
O ×2 at 0.7500 0.7500 0.0337; neighbours 1 Nb at 1.72 Å, 1 Na at 2.29 Å
F ×2 at 0.7500 0.7500 0.4896; neighbours 1 Nb at 2.15 Å, 1 Na at 2.32 Å, 4 K at 2.95 Å
F ×8 at 0.9814 0.5186 0.2746; neighbours 1 Nb at 1.95 Å, 1 Na at 2.26 Å, 2 K at 2.83 Å
Volume 147.0 Å³ per formula unit, formation energy -3.176 eV/atom


Ternary oxides from SrO and oxides of group 5 (±14 kJ/mol)

- V: reaction V2O5 + SrO -> SrV2O6, reaction energy per formula unit formed -211 kJ/mol, change in volume -9.7 %
- Nb: reaction Nb2O5 + SrO -> SrNb2O6, reaction energy per formula unit formed -192 kJ/mol, change in volume 0.7 %
- Ta: reaction Ta2O5 + SrO -> SrTa2O6, reaction energy per formula unit formed -201 kJ/mol, change in volume 0.5 %


Ternary oxides from CuO and oxides of group 3 (±3 kcal/mol)

element: Sc, Y, La
reaction: Sc2O3 + 2 CuO -> Cu2Sc2O5, Y2O3 + 2 CuO -> Cu2Y2O5, La2O3 + 2 CuO -> Cu2La2O5
reaction energy per formula unit formed (kcal/mol): 2, 1, -3